Relaxed crystal structures (calculated, ±0.05 eV per atom)

### MgXeSb3F23
Space group P2_1/c (No. 14), 112 atoms in the conventional cell
Cell: a = 10.658 Å, b = 10.429 Å, c = 18.367 Å, β = 125.00 °
Mg ×2 at 0.0000 0.5000 0.0000; neighbours 6 F at 1.96 Å
Mg ×2 at 0.5000 0.0000 0.0000; neighbours 6 F at 1.96 Å
Sb ×4 at 0.2847 0.2914 0.9929; neighbours 6 F at 1.84–1.93 Å
Sb ×4 at 0.8088 0.2057 0.0133; neighbours 6 F at 1.84–1.93 Å
Sb ×4 at 0.2697 0.0065 0.7467; neighbours 6 F at 1.85–1.92 Å
Xe ×4 at 0.7028 0.0523 0.7458; neighbours 5 F at 1.81–1.84 Å
F ×4 at 0.8270 0.9393 0.7415; neighbours 1 Xe at 1.81 Å
F ×4 at 0.7487 0.9489 0.8388; neighbours 1 Xe at 1.83 Å
F ×4 at 0.6941 0.1185 0.6502; neighbours 1 Xe at 1.84 Å
F ×4 at 0.5593 0.9321 0.6713; neighbours 1 Xe at 1.84 Å
F ×4 at 0.8876 0.1342 0.8197; neighbours 1 Xe at 1.84 Å
F ×4 at 0.1305 0.4135 0.9705; neighbours 1 Sb at 1.93 Å, 1 Mg at 1.98 Å
F ×4 at 0.4066 0.3405 0.1133; neighbours 1 Sb at 1.88 Å
F ×4 at 0.3799 0.4141 0.9681; neighbours 1 Sb at 1.84 Å
F ×4 at 0.4416 0.1686 0.0199; neighbours 1 Sb at 1.93 Å, 1 Mg at 1.97 Å
F ×4 at 0.1686 0.2388 0.8752; neighbours 1 Sb at 1.85 Å
F ×4 at 0.1908 0.1707 0.0202; neighbours 1 Sb at 1.85 Å
F ×4 at 0.9534 0.3336 0.0294; neighbours 1 Sb at 1.93 Å, 1 Mg at 1.96 Å
F ×4 at 0.9474 0.0774 0.0393; neighbours 1 Sb at 1.84 Å
F ×4 at 0.7327 0.1939 0.8924; neighbours 1 Sb at 1.88 Å
F ×4 at 0.6602 0.0797 0.9939; neighbours 1 Sb at 1.93 Å, 1 Mg at 1.96 Å
F ×4 at 0.6674 0.3343 0.9839; neighbours 1 Sb at 1.85 Å
F ×4 at 0.8803 0.2171 0.1319; neighbours 1 Sb at 1.85 Å
F ×4 at 0.3568 0.0242 0.8707; neighbours 1 Sb at 1.91 Å, 1 Mg at 1.97 Å
F ×4 at 0.4630 0.0372 0.7700; neighbours 1 Sb at 1.88 Å
F ×4 at 0.3211 0.8321 0.7654; neighbours 1 Sb at 1.87 Å
F ×4 at 0.1844 0.9822 0.6230; neighbours 1 Sb at 1.92 Å, 1 Mg at 1.98 Å
F ×4 at 0.0801 0.9724 0.7238; neighbours 1 Sb at 1.85 Å
F ×4 at 0.2304 0.1805 0.7286; neighbours 1 Sb at 1.85 Å
Volume 418.1 Å³ per formula unit, formation energy -59.14 eV per formula unit

### Ce5Rh4
Space group Pnma (No. 62), 36 atoms in the conventional cell
Cell: a = 7.412 Å, b = 14.857 Å, c = 7.550 Å
Ce ×8 at 0.0110 0.4086 0.1785; neighbours 7 Rh at 2.90–3.34 Å, 11 Ce at 3.52–4.71 Å
Ce ×8 at 0.8360 0.8781 0.3336; neighbours 6 Rh at 2.81–3.04 Å, 11 Ce at 3.45–5.03 Å
Ce ×4 at 0.1760 0.7500 0.5191; neighbours 6 Rh at 2.70–3.29 Å, 10 Ce at 3.45–5.09 Å
Rh ×4 at 0.0332 0.7500 0.1066; neighbours 1 Rh at 2.78 Å, 8 Ce at 2.81–3.29 Å
Rh ×8 at 0.8149 0.0364 0.5373; neighbours 8 Ce at 2.81–3.25 Å, 1 Rh at 3.00 Å
Rh ×4 at 0.6941 0.2500 0.1461; neighbours 8 Ce at 2.70–3.34 Å, 1 Rh at 2.78 Å
Volume 207.9 Å³ per formula unit, formation energy -6.17 eV per formula unit